## Relaxed crystal structures (computed, machine-learned potential, ±5 kJ/mol per atom)

### ErAuGa
Space group C2/m (No. 12), 12 atoms in the conventional cell
Cell: a = 10.287 Å, b = 4.413 Å, c = 6.949 Å, β = 131.51 °
Er ×4 at 0.0374 0.5000 0.7962; neighbours 6 Au at 3.00–3.20 Å, 6 Ga at 3.05–3.22 Å, 6 Er at 3.39–4.41 Å
Ga ×4 at 0.3406 0.5000 0.3932; neighbours 3 Au at 2.55–2.84 Å, 1 Ga at 2.55 Å, 6 Er at 3.05–3.22 Å
Au ×4 at 0.1758 0.0000 0.2146; neighbours 3 Ga at 2.55–2.84 Å, 1 Au at 2.77 Å, 6 Er at 3.00–3.20 Å
Volume 59.1 Å³ per formula unit, formation energy -249 kJ/mol

### Er2Au2In
Space group P4/mbm (No. 127), 10 atoms in the conventional cell
Cell: a = 7.754 Å, c = 3.695 Å
Er ×4 at 0.1693 0.6693 0.5000; neighbours 6 Au at 2.88–2.98 Å, 4 In at 3.42 Å, 7 Er at 3.69–4.07 Å
In ×2 at 0.0000 0.0000 0.0000; neighbours 4 Au at 3.05 Å, 8 Er at 3.42 Å
Au ×4 at 0.6289 0.1289 0.0000; neighbours 1 Au at 2.83 Å, 6 Er at 2.88–2.98 Å, 2 In at 3.05 Å
Volume 111.1 Å³ per formula unit, formation energy -413 kJ/mol
Same arrangement of atoms: U2Co2Ga, U2Pd2In, Sm2Rh2Cd, La2Pd2In

### LiErAu2
Space group Fm-3m (No. 225), 16 atoms in the conventional cell
Cell: a = 6.734 Å
Li ×4 at 0.0000 0.0000 0.5000; neighbours 8 Au at 2.92 Å, 6 Er at 3.37 Å
Er ×4 at 0.5000 0.0000 0.5000; neighbours 8 Au at 2.92 Å, 6 Li at 3.37 Å
Au ×8 at 0.7500 0.7500 0.2500; neighbours 4 Li at 2.92 Å, 4 Er at 2.92 Å, 6 Au at 3.37 Å
Volume 76.3 Å³ per formula unit, formation energy -247 kJ/mol
Same arrangement of atoms: HfPt2Zn, NbRu2Al, Hf2OsPd, CrNi2In